Relaxed crystal structure (calculated, ±0.7 kcal/mol per atom)

### Rb2HgPdF6
Space group Fm-3m (No. 225), 40 atoms in the conventional cell
Cell: a = 8.785 Å
Rb ×8; neighbours 12 F at 3.11 Å
Hg ×4; neighbours 6 F at 2.25 Å
Pd ×4; neighbours 6 F at 2.15 Å
F ×24; neighbours 1 Pd at 2.15 Å, 1 Hg at 2.25 Å, 4 Rb at 3.11 Å
Volume 169.5 Å³ per formula unit, formation energy -477 kcal/mol
Same arrangement of atoms: Cs2LiSbCl6, Ba2InSbO6, Cs2CuBiBr6, Rb2LiTaBr6

Relaxed crystal structures (±0.03 eV/atom)

### Hg3PtF6
Space group P1 (No. 1), 10 atoms in the conventional cell
Cell: a = 5.943 Å, b = 6.146 Å, c = 6.310 Å, α = 63.12 °, β = 67.53 °, γ = 70.53 °
Hg ×1 at 0.0873 0.1249 0.4645; neighbours 6 F at 2.15–2.38 Å
Hg ×1 at 0.6456 0.4651 0.8466; neighbours 2 F at 2.13–2.67 Å, 1 Hg at 2.53 Å
Hg ×1 at 0.5667 0.8081 0.9971; neighbours 2 F at 2.18–2.44 Å, 1 Hg at 2.53 Å
Pt ×1 at 0.0212 0.8616 0.0651; neighbours 4 F at 1.96–1.98 Å
F ×1 at 0.0993 0.1813 0.8024; neighbours 1 Pt at 1.97 Å, 2 Hg at 2.34–2.67 Å
F ×1 at 0.9427 0.5460 0.3293; neighbours 1 Pt at 1.96 Å, 1 Hg at 2.29 Å
F ×1 at 0.6833 0.2038 0.6956; neighbours 3 Hg at 2.13–2.44 Å
F ×1 at 0.4237 0.0723 0.1828; neighbours 2 Hg at 2.15–2.18 Å
F ×1 at 0.1570 0.7373 0.7919; neighbours 1 Pt at 1.98 Å, 1 Hg at 2.38 Å
F ×1 at 0.8733 0.9995 0.3247; neighbours 1 Pt at 1.96 Å, 1 Hg at 2.26 Å
Volume 186.3 Å³ per formula unit, formation energy -1.211 eV/atom

### Rb2HgScF6
Space group Fm-3m (No. 225), 40 atoms in the conventional cell
Cell: a = 9.016 Å
Rb ×8 at 0.7500 0.7500 0.2500; neighbours 12 F at 3.20 Å
Sc ×4 at 0.5000 0.0000 0.0000; neighbours 6 F at 2.00 Å
Hg ×4 at 0.0000 0.5000 0.5000; neighbours 6 F at 2.50 Å
F ×24 at 0.7223 0.0000 0.0000; neighbours 1 Sc at 2.00 Å, 1 Hg at 2.50 Å, 4 Rb at 3.20 Å
Volume 183.2 Å³ per formula unit, formation energy -3.015 eV/atom
Same arrangement of atoms: K2TlAsBr6, K2AgAlBr6, Cs2KMoBr6, Ba2ZnReO6